## Crystal structures (calculated, machine-learned potential, ±0.05 eV/atom)

### CeVO3
Space group Pm-3m (No. 221), 5 atoms in the conventional cell
Cell: a = 3.865 Å
Ce ×1 at 0.0000 0.0000 0.0000; neighbours 12 O at 2.73 Å
V ×1 at 0.5000 0.5000 0.5000; neighbours 6 O at 1.93 Å
O ×3 at 0.0000 0.5000 0.5000; neighbours 2 V at 1.93 Å, 4 Ce at 2.73 Å
Volume 57.7 Å³ per formula unit, formation energy -3.181 eV/atom
Same arrangement of atoms: CeGaO3, KHoO3, SrWO3, CsIrO3

### TbNi4B
Space group P6/mmm (No. 191), 12 atoms in the conventional cell
Cell: a = 4.967 Å, c = 6.937 Å
Tb ×1 at 0.0000 0.0000 0.5000; neighbours 6 B at 2.87 Å, 12 Ni at 2.87 Å, 2 Tb at 3.47 Å
Tb ×1 at 0.0000 0.0000 0.0000; neighbours 18 Ni at 2.87–3.20 Å, 2 Tb at 3.47 Å
Ni ×2 at 0.3333 0.6667 0.0000; neighbours 9 Ni at 2.48–2.87 Å, 3 Tb at 2.87 Å
Ni ×6 at 0.5000 0.0000 0.2916; neighbours 2 B at 2.04 Å, 7 Ni at 2.48–2.89 Å, 4 Tb at 2.87–3.20 Å
B ×2 at 0.6667 0.3333 0.5000; neighbours 6 Ni at 2.04 Å, 3 Tb at 2.87 Å
Volume 74.1 Å³ per formula unit, formation energy -0.463 eV/atom
Same arrangement of atoms: GdFe4B, LuFe4B, NdCo4B, DyCo4B

### Li2Sn2S3O12
Space group Pbca (No. 61), 152 atoms in the conventional cell
Cell: a = 8.641 Å, b = 27.477 Å, c = 8.878 Å
Li ×8 at 0.9151 0.2899 0.9572; neighbours 5 O at 1.96–2.43 Å
Li ×8 at 0.5809 0.0192 0.8805; neighbours 5 O at 1.92–2.34 Å
Sn ×8 at 0.1103 0.0702 0.9885; neighbours 4 O at 2.14–2.56 Å
Sn ×8 at 0.7736 0.1706 0.0187; neighbours 6 O at 2.22–2.79 Å
S ×8 at 0.6275 0.2733 0.8389; neighbours 4 O at 1.46–1.49 Å
S ×8 at 0.2405 0.4681 0.8167; neighbours 4 O at 1.44–1.50 Å
S ×8 at 0.4541 0.1160 0.8530; neighbours 4 O at 1.44–1.49 Å
O ×8 at 0.1004 0.4791 0.9015; neighbours 1 S at 1.46 Å, 2 Li at 1.92–1.94 Å
O ×8 at 0.4758 0.2625 0.9047; neighbours 1 S at 1.47 Å, 1 Li at 1.96 Å, 1 Sn at 2.63 Å
O ×8 at 0.3725 0.4991 0.8716; neighbours 1 S at 1.50 Å, 1 Sn at 2.22 Å, 1 Li at 2.34 Å
O ×8 at 0.7034 0.3152 0.9081; neighbours 1 S at 1.46 Å, 1 Li at 2.00 Å
O ×8 at 0.3492 0.0840 0.9412; neighbours 1 S at 1.49 Å, 1 Sn at 2.14 Å
O ×8 at 0.7328 0.2307 0.8573; neighbours 1 S at 1.49 Å, 1 Sn at 2.22 Å, 1 Li at 2.43 Å
O ×8 at 0.5218 0.1520 0.9596; neighbours 1 S at 1.49 Å, 1 Li at 1.99 Å, 1 Sn at 2.30 Å
O ×8 at 0.2818 0.4174 0.8247; neighbours 1 S at 1.44 Å, 1 Sn at 2.79 Å
O ×8 at 0.1058 0.2824 0.8252; neighbours 1 S at 1.49 Å, 1 Li at 2.03 Å, 1 Sn at 2.39 Å
O ×8 at 0.8732 0.1408 0.7667; neighbours 1 S at 1.44 Å, 1 Sn at 2.53 Å
O ×8 at 0.7197 0.4833 0.8439; neighbours 1 S at 1.50 Å, 1 Li at 2.01 Å, 1 Sn at 2.29 Å
O ×8 at 0.4209 0.5846 0.7048; neighbours 1 S at 1.48 Å, 1 Li at 1.95 Å, 1 Sn at 2.56 Å
Volume 263.5 Å³ per formula unit, formation energy -1.751 eV/atom

### Ta2VFe
Space group Fm-3m (No. 225), 16 atoms in the conventional cell
Cell: a = 6.189 Å
Ta ×8 at 0.7500 0.7500 0.2500; neighbours 4 Fe at 2.68 Å, 4 V at 2.68 Å, 6 Ta at 3.09 Å
V ×4 at 0.5000 0.5000 0.5000; neighbours 8 Ta at 2.68 Å, 6 Fe at 3.09 Å
Fe ×4 at 0.5000 0.5000 0.0000; neighbours 8 Ta at 2.68 Å, 6 V at 3.09 Å
Volume 59.3 Å³ per formula unit, formation energy -0.070 eV/atom
Same arrangement of atoms: MgNi2In, TiCu2Zn, Lu2RuRh, Sc2IrCu

### MgZn2Cu4O8
Space group P1 (No. 1), 15 atoms in the conventional cell
Cell: a = 5.780 Å, b = 5.885 Å, c = 5.904 Å, α = 115.08 °, β = 96.74 °, γ = 115.55 °
Mg ×1 at 0.8123 0.2473 0.1837; neighbours 5 O at 1.98–2.24 Å
Zn ×1 at 0.8818 0.7698 0.6882; neighbours 5 O at 1.99–2.24 Å
Zn ×1 at 0.3551 0.6840 0.1422; neighbours 5 O at 2.00–2.21 Å
Cu ×1 at 0.8791 0.7528 0.1587; neighbours 4 O at 1.91–1.98 Å
Cu ×1 at 0.3700 0.7419 0.6547; neighbours 4 O at 1.93–1.96 Å
Cu ×1 at 0.8732 0.2473 0.6578; neighbours 6 O at 1.84–2.34 Å
Cu ×1 at 0.3737 0.2440 0.6465; neighbours 4 O at 1.85–1.89 Å
O ×1 at 0.6365 0.8341 0.4842; neighbours 2 Cu at 1.88–1.95 Å, 2 Zn at 2.00–2.01 Å
O ×1 at 0.0976 0.6765 0.3661; neighbours 2 Cu at 1.95–1.97 Å, 1 Mg at 1.99 Å, 1 Zn at 2.10 Å
O ×1 at 0.6222 0.2729 0.4635; neighbours 2 Cu at 1.84–1.89 Å, 1 Mg at 2.08 Å, 1 Zn at 2.24 Å
O ×1 at 0.6325 0.3274 0.9371; neighbours 3 Cu at 1.86–2.31 Å, 1 Mg at 2.02 Å
O ×1 at 0.1150 0.1750 0.3693; neighbours 3 Cu at 1.85–2.34 Å, 1 Mg at 2.24 Å
O ×1 at 0.1407 0.2302 0.8417; neighbours 2 Cu at 1.85–1.87 Å, 2 Zn at 2.10–2.12 Å
O ×1 at 0.6476 0.8151 0.9460; neighbours 2 Cu at 1.96–1.98 Å, 1 Mg at 1.98 Å, 2 Zn at 2.16–2.21 Å
O ×1 at 0.1148 0.6588 0.8351; neighbours 2 Cu at 1.87–1.93 Å, 2 Zn at 1.99–2.06 Å
Volume 152.6 Å³ per formula unit, formation energy -1.191 eV/atom

### LaRh6Ge4
Space group P-6m2 (No. 187), 11 atoms in the conventional cell
Cell: a = 7.126 Å, c = 3.867 Å
La ×1 at 0.0000 0.0000 0.0000; neighbours 6 Ge at 3.13 Å, 12 Rh at 3.15–3.59 Å, 2 La at 3.87 Å
Ge ×1 at 0.6667 0.3333 0.0000; neighbours 9 Rh at 2.47–2.53 Å
Ge ×3 at 0.1995 0.3990 0.5000; neighbours 6 Rh at 2.47–2.54 Å, 2 Ge at 2.86 Å, 2 La at 3.13 Å
Rh ×3 at 0.4668 0.9336 0.0000; neighbours 5 Ge at 2.47–2.54 Å, 6 Rh at 2.85–2.91 Å, 2 La at 3.59 Å
Rh ×3 at 0.7987 0.5973 0.5000; neighbours 4 Ge at 2.47–2.53 Å, 6 Rh at 2.82–2.91 Å, 2 La at 3.15 Å
Volume 170.1 Å³ per formula unit, formation energy -0.797 eV/atom

### Ce2Rh3Ga9
Space group Cmcm (No. 63), 56 atoms in the conventional cell
Cell: a = 13.036 Å, b = 7.589 Å, c = 9.501 Å
Ce ×8 at 0.6644 0.8338 0.2500; neighbours 11 Ga at 3.03–3.14 Å, 6 Rh at 3.44–3.47 Å, 3 Ce at 4.29–4.40 Å
Ga ×4 at 0.5000 0.1288 0.2500; neighbours 2 Rh at 2.57 Å, 6 Ga at 2.74 Å, 2 Ce at 3.10 Å
Ga ×16 at 0.3341 0.1689 0.0766; neighbours 3 Rh at 2.59–2.62 Å, 5 Ga at 2.74–2.95 Å, 3 Ce at 3.03–3.10 Å
Ga ×8 at 0.5000 0.3343 0.5602; neighbours 3 Rh at 2.60–2.62 Å, 5 Ga at 2.76–2.82 Å, 2 Ce at 3.08 Å
Ga ×8 at 0.3968 0.4427 0.2500; neighbours 2 Rh at 2.57 Å, 6 Ga at 2.69–2.82 Å, 2 Ce at 3.07–3.14 Å
Rh ×8 at 0.6707 0.5000 0.0000; neighbours 8 Ga at 2.57–2.62 Å, 4 Ce at 3.44–3.47 Å
Rh ×4 at 0.5000 0.0000 0.0000; neighbours 8 Ga at 2.57–2.62 Å, 4 Ce at 3.44 Å
Volume 235.0 Å³ per formula unit, formation energy -0.824 eV/atom

### Fe7P4O20
Space group P-1 (No. 2), 62 atoms in the conventional cell
Cell: a = 7.186 Å, b = 7.279 Å, c = 14.933 Å, α = 90.01 °, β = 90.26 °, γ = 117.63 °
Fe ×1 at 0.5000 0.5000 0.5000; neighbours 6 O at 1.93–2.06 Å
Fe ×2 at 0.7172 0.2268 0.6135; neighbours 6 O at 1.89–2.16 Å
Fe ×2 at 0.2375 0.2445 0.6246; neighbours 6 O at 1.92–2.06 Å
Fe ×2 at 0.9779 0.4820 0.7506; neighbours 6 O at 2.01–2.16 Å, 1 Fe at 2.65 Å
Fe ×2 at 0.7115 0.7261 0.8890; neighbours 6 O at 1.86–2.22 Å
Fe ×2 at 0.9741 0.9803 0.7501; neighbours 6 O at 1.98–2.07 Å
Fe ×2 at 0.7679 0.2552 0.1276; neighbours 6 O at 1.95–2.07 Å, 1 Fe at 2.65 Å
Fe ×1 at 0.5000 0.0000 0.0000; neighbours 6 O at 1.93–2.05 Å
P ×2 at 0.9986 0.7380 0.5647; neighbours 4 O at 1.49–1.55 Å
P ×2 at 0.4832 0.2483 0.8129; neighbours 4 O at 1.50–1.55 Å
P ×2 at 0.4828 0.7508 0.6855; neighbours 4 O at 1.50–1.54 Å
P ×2 at 0.9960 0.2393 0.9356; neighbours 4 O at 1.50–1.54 Å
O ×2 at 0.8089 0.7098 0.5061; neighbours 1 P at 1.55 Å, 2 Fe at 2.03 Å
O ×2 at 0.4984 0.2826 0.5744; neighbours 3 Fe at 1.89–1.93 Å
O ×2 at 0.9230 0.5475 0.6251; neighbours 1 P at 1.53 Å, 2 Fe at 2.01–2.11 Å
O ×2 at 0.5389 0.9388 0.6291; neighbours 1 P at 1.50 Å, 1 Fe at 1.90 Å
O ×2 at 0.6658 0.2750 0.7524; neighbours 1 P at 1.53 Å, 2 Fe at 2.04–2.16 Å
O ×2 at 0.1792 0.7711 0.5059; neighbours 1 P at 1.49 Å, 1 Fe at 1.93 Å
O ×2 at 0.9165 0.0527 0.8714; neighbours 1 P at 1.54 Å, 2 Fe at 1.98–2.16 Å
O ×2 at 0.5413 0.4399 0.8678; neighbours 1 P at 1.50 Å, 1 Fe at 1.89 Å
O ×2 at 0.0596 0.9278 0.6267; neighbours 1 P at 1.55 Å, 2 Fe at 2.04–2.05 Å
O ×2 at 0.9785 0.2251 0.6820; neighbours 4 Fe at 2.00–2.14 Å
O ×2 at 0.2891 0.1938 0.7523; neighbours 1 P at 1.55 Å, 2 Fe at 2.01–2.07 Å
O ×2 at 0.6702 0.7800 0.7454; neighbours 1 P at 1.54 Å, 2 Fe at 1.99–2.22 Å
O ×2 at 0.4120 0.5622 0.6230; neighbours 1 P at 1.54 Å, 2 Fe at 2.06 Å
O ×2 at 0.4147 0.0636 0.8769; neighbours 1 P at 1.53 Å, 2 Fe at 2.05–2.07 Å
O ×2 at 0.2946 0.6991 0.7476; neighbours 1 P at 1.54 Å, 2 Fe at 1.98–2.08 Å
O ×2 at 0.8089 0.2050 0.9957; neighbours 1 P at 1.54 Å, 2 Fe at 2.02–2.05 Å
O ×2 at 0.0555 0.4328 0.8774; neighbours 1 P at 1.54 Å, 2 Fe at 2.03–2.05 Å
O ×2 at 0.9807 0.7462 0.8175; neighbours 4 Fe at 1.98–2.16 Å
O ×2 at 0.5044 0.2189 0.0741; neighbours 3 Fe at 1.86–1.95 Å
O ×2 at 0.1779 0.2632 0.9926; neighbours 1 P at 1.50 Å, 1 Fe at 1.92 Å
Volume 346.0 Å³ per formula unit, formation energy -2.089 eV/atom